Crystal structures (calculated, from a machine-learned potential, ±1.2 kcal/mol per atom)

SrCaCoCeO6
Space group F-43m (No. 216), 40 atoms in the conventional cell
Cell: a = 8.016 Å
Sr ×4 at 0.5000 0.5000 0.5000; neighbours 12 O at 2.84 Å
Ca ×4 at 0.5000 0.0000 0.5000; neighbours 12 O at 2.84 Å
Ce ×4 at 0.2500 0.2500 0.2500; neighbours 6 O at 2.15 Å
Co ×4 at 0.2500 0.7500 0.2500; neighbours 6 O at 1.85 Å
O ×24 at 0.5187 0.7500 0.7500; neighbours 1 Co at 1.85 Å, 1 Ce at 2.15 Å, 2 Sr at 2.84 Å, 2 Ca at 2.84 Å
Volume 128.8 Å³ per formula unit, formation energy -605 kcal/mol

CaCeEuGeO6
Space group F-43m (No. 216), 40 atoms in the conventional cell
Cell: a = 8.091 Å
Ca ×4 at 0.0000 0.0000 0.0000; neighbours 12 O at 2.86 Å
Ce ×4 at 0.7500 0.7500 0.7500; neighbours 6 O at 2.17 Å
Eu ×4 at 0.0000 0.0000 0.5000; neighbours 12 O at 2.86 Å
Ge ×4 at 0.7500 0.2500 0.7500; neighbours 6 O at 1.87 Å
O ×24 at 0.5183 0.2500 0.7500; neighbours 1 Ge at 1.87 Å, 1 Ce at 2.17 Å, 2 Eu at 2.86 Å, 2 Ca at 2.86 Å
Volume 132.4 Å³ per formula unit, formation energy -683 kcal/mol

KCaCeFeO6
Space group F-43m (No. 216), 40 atoms in the conventional cell
Cell: a = 8.031 Å
K ×4 at 0.7500 0.2500 0.2500; neighbours 12 O at 2.84 Å
Ca ×4 at 0.2500 0.7500 0.7500; neighbours 12 O at 2.84 Å
Ce ×4 at 0.5000 0.0000 0.0000; neighbours 6 O at 2.17 Å
Fe ×4 at 0.0000 0.0000 0.0000; neighbours 6 O at 1.85 Å
O ×24 at 0.7700 0.0000 0.0000; neighbours 1 Fe at 1.85 Å, 1 Ce at 2.17 Å, 2 K at 2.84 Å, 2 Ca at 2.84 Å
Volume 129.5 Å³ per formula unit, formation energy -541 kcal/mol

NaCaCeFeO6
Space group F-43m (No. 216), 40 atoms in the conventional cell
Cell: a = 7.983 Å
Na ×4 at 0.7500 0.7500 0.2500; neighbours 12 O at 2.83 Å
Ca ×4 at 0.7500 0.7500 0.7500; neighbours 12 O at 2.83 Å
Ce ×4 at 0.5000 0.5000 0.5000; neighbours 6 O at 2.16 Å
Fe ×4 at 0.5000 0.0000 0.5000; neighbours 6 O at 1.84 Å
O ×24 at 0.2700 0.0000 0.5000; neighbours 1 Fe at 1.84 Å, 1 Ce at 2.16 Å, 2 Ca at 2.83 Å, 2 Na at 2.83 Å
Volume 127.2 Å³ per formula unit, formation energy -533 kcal/mol

SrCaCeFeO6
Space group F-43m (No. 216), 40 atoms in the conventional cell
Cell: a = 8.051 Å
Sr ×4 at 0.5000 0.5000 0.5000; neighbours 12 O at 2.85 Å
Ca ×4 at 0.5000 0.0000 0.5000; neighbours 12 O at 2.85 Å
Ce ×4 at 0.2500 0.7500 0.7500; neighbours 6 O at 2.16 Å
Fe ×4 at 0.2500 0.7500 0.2500; neighbours 6 O at 1.87 Å
O ×24 at 0.5183 0.7500 0.7500; neighbours 1 Fe at 1.87 Å, 1 Ce at 2.16 Å, 2 Sr at 2.85 Å, 2 Ca at 2.85 Å
Volume 130.4 Å³ per formula unit, formation energy -628 kcal/mol

CaCeFe8Sb24
Space group C2/m (No. 12), 68 atoms in the conventional cell
Cell: a = 12.852 Å, b = 9.089 Å, c = 12.854 Å, β = 90.00 °
Ca ×2 at 0.0000 0.0000 0.5000; neighbours 12 Sb at 3.38 Å, 8 Fe at 3.94–3.95 Å
Ce ×2 at 0.5000 0.0000 0.0000; neighbours 12 Sb at 3.38 Å, 8 Fe at 3.92–3.94 Å
Fe ×8 at 0.4998 0.2493 0.7514; neighbours 6 Sb at 2.52–2.55 Å, 1 Ce at 3.92 Å, 1 Ca at 3.95 Å
Fe ×4 at 0.7500 0.2500 0.0000; neighbours 6 Sb at 2.53 Å, 2 Ce at 3.94 Å
Fe ×4 at 0.7500 0.7500 0.5000; neighbours 6 Sb at 2.54 Å, 2 Ca at 3.94 Å
Sb ×8 at 0.6685 0.1611 0.8318; neighbours 2 Fe at 2.53 Å, 2 Sb at 2.93–2.98 Å, 1 Ce at 3.39 Å
Sb ×8 at 0.1676 0.1602 0.3320; neighbours 2 Fe at 2.54 Å, 2 Sb at 2.91–2.98 Å, 1 Ca at 3.38 Å
Sb ×8 at 0.5799 0.1634 0.5804; neighbours 2 Fe at 2.54 Å, 2 Sb at 2.91–2.97 Å, 1 Ca at 3.39 Å
Sb ×8 at 0.5807 0.6643 0.0803; neighbours 2 Fe at 2.52 Å, 2 Sb at 2.93–2.99 Å, 1 Ce at 3.38 Å
Sb ×4 at 0.2509 0.0000 0.9121; neighbours 2 Fe at 2.54 Å, 2 Sb at 2.93–2.97 Å, 1 Ce at 3.39 Å
Sb ×4 at 0.7523 0.0000 0.4123; neighbours 2 Fe at 2.54 Å, 2 Sb at 2.91–2.98 Å, 1 Ca at 3.38 Å
Sb ×4 at 0.4121 0.0000 0.7514; neighbours 2 Fe at 2.53 Å, 2 Sb at 2.93–2.98 Å, 1 Ce at 3.39 Å
Sb ×4 at 0.9124 0.0000 0.2519; neighbours 2 Fe at 2.54 Å, 2 Sb at 2.91–2.97 Å, 1 Ca at 3.38 Å
Volume 750.8 Å³ per formula unit, formation energy -173 kcal/mol